## Mixtures of solids and their lowest-energy products at 0 K (calculated, machine-learned potential)

TlF + ErF3: no products of lower energy found
Y2Te3 + Al: no products of lower energy found
Ga2O3 + TiO2: no products of lower energy found
IrO2 + 2 Ni -> Ir + 2 NiO   −225 ± 10 kJ/mol
DyCl3 + Pb: no products of lower energy found
3 RuSe2 + 4 Ho -> 3 Ru + 2 Ho2Se3   −1588 ± 50 kJ/mol
2 TiF4 + Mn -> MnF2 + 2 TiF3   −293 ± 20 kJ/mol
WO2 + Ti -> W + TiO2   −355 ± 8 kJ/mol
WS2 + In2S3: no products of lower energy found
TmBr3 + PBr5: no products of lower energy found

* * *

TlF3 + XeF6: no products of lower energy found
As2S3 + 2 Er ⟶ 2 As + Er2S3   -255 ± 6 kcal/mol
RhCl3 + Pr ⟶ Rh + PrCl3   -175 ± 2 kcal/mol
2 WO2 + Sb2O5 ⟶ WO3 + WSb2O6   -56 ± 5 kcal/mol

* * *

Ag2Se + Np2Se5: no products of lower energy found
EuI2 + Hf: no products of lower energy found
ZnBr2 + LuBr3: no products of lower energy found
2 NiO + Hf → 2 Ni + HfO2   −6.71 ± 0.1 eV
OsTe2 + MgTe: no products of lower energy found
AcBr3 + La: no products of lower energy found